## Crystal structures (computed, machine-learned potential, ±1.2 kcal/mol per atom)

KCa2Mg2V3O12
Space group I4_1/acd (No. 142), 160 atoms in the conventional cell, origin choice 2
Cell: a = 12.415 Å, c = 12.731 Å
K ×8 at 0.5000 0.7500 0.1250
Ca ×16 at 0.7500 0.1289 0.5000
Mg ×16 at 0.7500 0.7500 0.2500
V ×8 at 0.5000 0.7500 0.3750
V ×16 at 0.2500 0.8784 0.0000
O ×32 at 0.5964 0.8061 0.2948
O ×32 at 0.2935 0.7917 0.0945
O ×32 at 0.7830 0.0957 0.2990
Volume 245.3 Å³ per formula unit, formation energy -1328 kcal/mol
Same arrangement of atoms: NaCa2Co2V3O12, NaCa2Zn2V3O12, AgCa2Co2V3O12, NaCa2Cu2V3O12

KCa9MnP7O28
Space group R3c (No. 161), 276 atoms in the conventional cell
Cell: a = 10.391 Å, c = 36.841 Å
K ×6 at 0.0000 0.0000 0.3152
Ca ×18 at 0.6059 0.8068 0.2337
Ca ×18 at 0.8820 0.1468 0.1734
Ca ×18 at 0.7870 0.1750 0.2662
Mn ×6 at 0.3333 0.6667 0.1654
P ×18 at 0.5299 0.5120 0.1971
P ×18 at 0.1367 0.8147 0.1340
P ×6 at 0.0000 0.0000 0.2310
O ×18 at 0.2305 0.7406 0.1257
O ×18 at 0.0356 0.2439 0.1143
O ×18 at 0.9156 0.7203 0.3244
O ×18 at 0.4251 0.5766 0.2031
O ×18 at 0.1155 0.4329 0.0425
O ×18 at 0.8110 0.3412 0.0779
O ×18 at 0.3750 0.1764 0.0080
O ×18 at 0.2918 0.2675 0.1221
O ×18 at 0.3870 0.0571 0.2198
O ×6 at 0.0000 0.0000 0.1894
Volume 574.1 Å³ per formula unit, formation energy -3373 kcal/mol
Same arrangement of atoms: KCa9MgP7O28, KCa9CoP7O28

KSrCaMnO6
Space group P1 (No. 1), 10 atoms in the conventional cell
Cell: a = 5.594 Å, b = 5.701 Å, c = 5.837 Å, α = 118.82 °, β = 90.43 °, γ = 119.09 °
K ×1 at 0.2467 0.4938 0.7508
Sr ×1 at 0.7558 0.5120 0.2636
Ca ×1 at 0.9908 0.9813 0.9914
Mn ×1 at 0.5088 0.0206 0.5407
O ×1 at 0.7217 0.0546 0.2825
O ×1 at 0.2266 0.9496 0.6755
O ×1 at 0.7187 0.9422 0.6711
O ×1 at 0.3365 0.0517 0.2787
O ×1 at 0.7244 0.4482 0.7986
O ×1 at 0.2700 0.5459 0.2470
Volume 135.3 Å³ per formula unit, formation energy -449 kcal/mol

K2Ca5N4
Space group P4/ncc (No. 130), 44 atoms in the conventional cell, origin choice 2
Cell: a = 7.881 Å, c = 16.694 Å
K ×8 at 0.5834 0.4166 0.2500
Ca ×4 at 0.2500 0.2500 0.4093
Ca ×16 at 0.6347 0.0791 0.4336
N ×16 at 0.1318 0.5543 0.4159
Volume 259.2 Å³ per formula unit, formation energy -110 kcal/mol
Same arrangement of atoms: Rb2Ca5N4

KCaN
Space group Pnma (No. 62), 12 atoms in the conventional cell
Cell: a = 7.565 Å, b = 4.300 Å, c = 6.879 Å
K ×4 at 0.0372 0.7500 0.8473
Ca ×4 at 0.1466 0.7500 0.4136
N ×4 at 0.3227 0.7500 0.1081
Volume 55.9 Å³ per formula unit, formation energy -15 kcal/mol

K2CaNiN6O12
Space group Fm-3 (No. 202), 88 atoms in the conventional cell
Cell: a = 10.231 Å
K ×8 at 0.2500 0.2500 0.2500
Ca ×4 at 0.0000 0.0000 0.0000
Ni ×4 at 0.5000 0.5000 0.5000
N ×24 at 0.7028 0.0000 0.0000
O ×48 at 0.8964 0.7669 0.0000
Volume 267.7 Å³ per formula unit, formation energy -462 kcal/mol
Same arrangement of atoms: K2BaNiN6O12

* * *

## Crystal structure (±0.7 kcal/mol per atom)

### KNaCaNi5Si8O24
Space group C2 (No. 5), 80 atoms in the conventional cell
Cell: a = 9.846 Å, b = 17.717 Å, c = 5.230 Å, β = 105.95 °
K ×2 at 0.5000 0.9993 0.0000
Na ×2 at 0.5000 0.7732 0.5000
Ca ×2 at 0.0000 0.7272 0.5000
Si ×4 at 0.2213 0.5867 0.6969
Si ×4 at 0.7201 0.9159 0.6956
Si ×4 at 0.2166 0.6728 0.1940
Si ×4 at 0.7149 0.8302 0.1951
Ni ×2 at 0.5000 0.6784 0.0000
Ni ×2 at 0.0000 0.8275 0.0000
Ni ×2 at 0.5000 0.5841 0.5000
Ni ×2 at 0.0000 0.9201 0.5000
Ni ×2 at 0.5000 0.5018 0.0000
O ×4 at 0.1504 0.6337 0.8964
O ×4 at 0.6536 0.8710 0.9027
O ×4 at 0.1530 0.6206 0.4015
O ×4 at 0.6546 0.8835 0.3994
O ×4 at 0.1419 0.7517 0.2065
O ×4 at 0.6533 0.7484 0.2027
O ×4 at 0.1608 0.5016 0.6894
O ×4 at 0.3894 0.5878 0.7862
O ×4 at 0.8891 0.9154 0.7850
O ×4 at 0.3862 0.6647 0.2812
O ×4 at 0.8874 0.8366 0.2845
O ×4 at 0.4038 0.5020 0.3071
Volume 438.6 Å³ per formula unit, formation energy -2405 kcal/mol